Relaxed crystal structure (calculated, from a machine-learned potential, ±0.03 eV/atom)

CaAl2V4O8
Space group C2/m (No. 12), 30 atoms in the conventional cell
Cell: a = 10.329 Å, b = 5.986 Å, c = 6.022 Å, β = 125.38 °
Ca ×2 at 0.0000 0.0000 0.0000
Al ×4 at 0.2500 0.7500 0.5000
V ×2 at 0.5000 0.0000 0.5000
V ×4 at 0.2500 0.7500 0.0000
V ×2 at 0.0000 0.5000 0.0000
O ×8 at 0.0246 0.7342 0.2749
O ×4 at 0.2572 0.0000 0.2803
O ×4 at 0.2463 0.5000 0.2740
Volume 151.8 Å³ per formula unit, formation energy −2.488 eV/atom